## Crystal structure (computed, ±0.03 eV per atom)

Sr2MnP3O11
Space group P2_1/c (No. 14), 68 atoms in the conventional cell
Cell: a = 6.615 Å, b = 6.800 Å, c = 19.000 Å, β = 99.13 °
Sr ×4 at 0.1632 0.9633 0.7702; neighbours 9 O at 2.39–3.00 Å
Sr ×4 at 0.8143 0.3574 0.4271; neighbours 9 O at 2.46–3.15 Å
Mn ×4 at 0.4571 0.3665 0.1233; neighbours 6 O at 1.90–2.29 Å
P ×4 at 0.6762 0.9627 0.7710; neighbours 4 O at 1.50–1.57 Å
P ×4 at 0.6782 0.6914 0.0439; neighbours 4 O at 1.49–1.60 Å
P ×4 at 0.0580 0.6380 0.9085; neighbours 4 O at 1.50–1.63 Å
O ×4 at 0.1860 0.4966 0.9688; neighbours 2 P at 1.60–1.63 Å, 1 Sr at 3.15 Å
O ×4 at 0.7933 0.3196 0.1427; neighbours 1 P at 1.52 Å, 1 Mn at 2.22 Å, 1 Sr at 2.52 Å
O ×4 at 0.5774 0.8905 0.8365; neighbours 1 P at 1.57 Å, 1 Mn at 1.93 Å, 2 Sr at 2.74–2.87 Å
O ×4 at 0.8691 0.9760 0.3752; neighbours 1 P at 1.52 Å, 1 Mn at 2.29 Å, 2 Sr at 2.77–2.82 Å
O ×4 at 0.1894 0.1896 0.2550; neighbours 1 P at 1.50 Å, 2 Sr at 2.39–2.53 Å
O ×4 at 0.0072 0.6853 0.4497; neighbours 1 P at 1.50 Å, 2 Sr at 2.46–2.57 Å
O ×4 at 0.4995 0.6182 0.0801; neighbours 1 P at 1.54 Å, 1 Mn at 1.94 Å, 1 Sr at 2.62 Å
O ×4 at 0.8080 0.8390 0.0876; neighbours 1 P at 1.49 Å, 2 Sr at 2.56–3.00 Å
O ×4 at 0.8052 0.1414 0.7970; neighbours 1 P at 1.52 Å, 3 Sr at 2.46–2.78 Å
O ×4 at 0.5116 0.9822 0.2847; neighbours 1 P at 1.54 Å, 1 Mn at 1.90 Å, 1 Sr at 2.56 Å
O ×4 at 0.5896 0.7629 0.9686; neighbours 1 P at 1.54 Å, 1 Mn at 1.94 Å, 1 Sr at 3.14 Å
Volume 211.0 Å³ per formula unit, formation energy -49.04 eV per formula unit